# Polymorphs of Hf2N2S (calculated, machine-learned potential, ±3 kJ/mol)

1) P-3m1, 70.6 Å³ per formula unit, energy above the lowest 0.0 kJ/mol; a = 3.572 Å, c = 6.387 Å
   Hf (0.667, 0.333, 0.705): 4 N at 2.11–2.17 Å, 3 S at 2.79 Å
   S (0.000, 0.000, 0.000): 6 Hf at 2.79 Å
   N (0.667, 0.333, 0.365): 4 Hf at 2.11–2.17 Å
2) Immm, 82.3 Å³ per formula unit, energy above the lowest 27.8 kJ/mol; a = 3.499 Å, b = 4.132 Å, c = 11.388 Å
   Hf (0.000, 0.000, 0.826): 4 N at 2.12 Å, 2 S at 2.64 Å
   S (0.500, 0.000, 0.000): 4 Hf at 2.64 Å
   N (0.500, 0.000, 0.720): 4 Hf at 2.12 Å


# Polymorphs of Hf2P2O9 (±7 meV/atom)

a) C2/m, 167.4 Å³ per formula unit, energy above the lowest 0 meV/atom; a = 13.617 Å, b = 6.580 Å, c = 9.992 Å, β = 131.6 °
   Hf: 6 to 7 O at 2.00–2.30 Å
   P: 4 O at 1.50–1.56 Å
   O: 0 to 1 P at 1.50–1.56 Å, 1 to 3 Hf at 2.00–2.30 Å

b) Cmce, 168.3 Å³ per formula unit, energy above the lowest 3 meV/atom; a = 6.586 Å, b = 8.638 Å, c = 11.831 Å
   Hf: 7 O at 1.93–2.26 Å
   P: 4 O at 1.50–1.56 Å
   O: 0 to 1 P at 1.50–1.56 Å, 1 to 2 Hf at 1.93–2.26 Å


# Polymorphs of Hf2Pd (±1.9 kJ/mol)

1) I4/mmm, 57.2 Å³ per formula unit, energy above the lowest 0.0 kJ/mol; a = 3.259 Å, c = 10.769 Å
   Hf (0.500, 0.500, 0.158): 5 Pd at 2.86–3.69 Å, 9 Hf at 3.05–3.39 Å
   Pd (0.000, 0.000, 0.000): 10 Hf at 2.86–3.69 Å, 4 Pd at 3.26 Å

2) Fd-3m, 58.7 Å³ per formula unit, energy above the lowest 19.5 kJ/mol; a = 12.338 Å; origin choice 2
   Hf (0.000, 0.250, 0.750): 6 Pd at 2.75 Å, 12 Hf at 3.19–4.36 Å
   Hf (0.875, 0.375, 0.189): 4 Pd at 2.76–3.17 Å, 10 Hf at 3.19–3.28 Å
   Pd (0.782, 0.468, 0.968): 9 Hf at 2.75–3.17 Å, 3 Pd at 3.24 Å